Relaxed crystal structures (computed, machine-learned potential, ±5 kJ/mol per atom)

Co3ZrB2O8
Space group Pmc2_1 (No. 26), 28 atoms in the conventional cell
Cell: a = 3.285 Å, b = 9.206 Å, c = 9.415 Å
Zr ×2 at 0.0000 0.8350 0.4003; neighbours 7 O at 2.01–2.36 Å
Co ×2 at 0.5000 0.0828 0.5906; neighbours 6 O at 2.06–2.22 Å
Co ×2 at 0.0000 0.4351 0.4036; neighbours 6 O at 2.00–2.26 Å
Co ×2 at 0.5000 0.6698 0.6236; neighbours 6 O at 1.99–2.22 Å
B ×2 at 0.5000 0.3730 0.6752; neighbours 3 O at 1.36–1.43 Å
B ×2 at 0.0000 0.1208 0.3142; neighbours 3 O at 1.35–1.40 Å
O ×2 at 0.5000 0.8707 0.5199; neighbours 2 Zr at 2.02 Å, 2 Co at 2.06–2.09 Å
O ×2 at 0.0000 0.6352 0.4866; neighbours 3 Co at 2.00–2.11 Å, 1 Zr at 2.01 Å
O ×2 at 0.5000 0.3615 0.5313; neighbours 1 B at 1.36 Å, 2 Co at 2.15 Å
O ×2 at 0.0000 0.0844 0.4568; neighbours 1 B at 1.38 Å, 2 Co at 2.07 Å, 1 Zr at 2.36 Å
O ×2 at 0.5000 0.4979 0.7521; neighbours 1 B at 1.36 Å, 3 Co at 1.99–2.26 Å
O ×2 at 0.0000 0.9954 0.2297; neighbours 1 B at 1.40 Å, 1 Zr at 2.18 Å, 2 Co at 2.22 Å
O ×2 at 0.5000 0.2388 0.7511; neighbours 1 B at 1.43 Å, 1 Co at 2.08 Å, 2 Zr at 2.27 Å
O ×2 at 0.0000 0.2581 0.2651; neighbours 1 B at 1.35 Å, 3 Co at 2.09–2.22 Å
Volume 142.4 Å³ per formula unit, formation energy -3112 kJ/mol

---

Co6BP
Space group C2 (No. 5), 32 atoms in the conventional cell
Cell: a = 12.057 Å, b = 4.259 Å, c = 8.402 Å, β = 132.42 °
Co ×4 at 0.9006 0.7696 0.8100; neighbours 1 B at 2.10 Å, 1 P at 2.32 Å, 12 Co at 2.37–2.84 Å
Co ×4 at 0.4242 0.7418 0.0383; neighbours 1 B at 2.13 Å, 1 P at 2.27 Å, 13 Co at 2.31–3.29 Å
Co ×4 at 0.4700 0.5015 0.6129; neighbours 2 B at 2.16–2.23 Å, 2 P at 2.25–2.30 Å, 11 Co at 2.38–3.45 Å
Co ×4 at 0.6356 0.9768 0.6514; neighbours 2 B at 2.13–2.15 Å, 2 P at 2.22–2.27 Å, 12 Co at 2.44–3.29 Å
Co ×4 at 0.7897 0.2687 0.5982; neighbours 2 B at 2.07–2.57 Å, 1 P at 2.23 Å, 11 Co at 2.38–2.92 Å
Co ×4 at 0.3296 0.2487 0.0493; neighbours 1 B at 2.15 Å, 2 P at 2.20–2.29 Å, 11 Co at 2.41–3.45 Å
B ×4 at 0.4706 0.0100 0.6778; neighbours 9 Co at 2.07–2.57 Å
P ×4 at 0.7112 0.4829 0.7492; neighbours 9 Co at 2.20–2.32 Å
Volume 79.6 Å³ per formula unit, formation energy -181 kJ/mol

---

Co5B2P
Space group I4/mcm (No. 140), 32 atoms in the conventional cell
Cell: a = 5.300 Å, c = 10.374 Å
Co ×4 at 0.5000 0.5000 0.5000; neighbours 4 B at 2.10 Å, 8 Co at 2.46 Å, 2 P at 2.59 Å
Co ×16 at 0.1688 0.6688 0.3586; neighbours 3 B at 2.14 Å, 2 P at 2.27 Å, 11 Co at 2.46–2.93 Å
B ×8 at 0.8775 0.3775 0.0000; neighbours 1 B at 1.84 Å, 8 Co at 2.10–2.14 Å
P ×4 at 0.5000 0.5000 0.2500; neighbours 10 Co at 2.27–2.59 Å
Volume 72.8 Å³ per formula unit, formation energy -247 kJ/mol

---

Pr2Co14B
Space group P4_2/mnm (No. 136), 68 atoms in the conventional cell
Cell: a = 8.600 Å, c = 11.771 Å
Pr ×4 at 0.2241 0.7759 0.5000; neighbours 16 Co at 2.95–3.25 Å, 2 B at 3.10 Å, 2 Pr at 3.78 Å
Pr ×4 at 0.6428 0.6428 0.5000; neighbours 1 B at 2.86 Å, 16 Co at 2.96–3.31 Å, 3 Pr at 3.47–3.78 Å
Co ×4 at 0.0000 0.5000 0.5000; neighbours 8 Co at 2.45–2.49 Å, 4 Pr at 3.06–3.31 Å
Co ×4 at 0.5000 0.5000 0.1162; neighbours 2 B at 2.02 Å, 9 Co at 2.41–2.74 Å, 2 Pr at 3.05 Å
Co ×8 at 0.1816 0.8184 0.2535; neighbours 12 Co at 2.57–2.72 Å, 2 Pr at 2.95–3.02 Å
Co ×8 at 0.4003 0.5997 0.2927; neighbours 9 Co at 2.33–2.70 Å, 3 Pr at 3.23–3.25 Å
Co ×16 at 0.1399 0.5372 0.3212; neighbours 10 Co at 2.33–2.58 Å, 2 Pr at 3.03–3.21 Å
Co ×16 at 0.9302 0.7229 0.3744; neighbours 1 B at 2.04 Å, 10 Co at 2.40–2.96 Å, 2 Pr at 2.96 Å
B ×4 at 0.8778 0.8778 0.5000; neighbours 6 Co at 2.02–2.04 Å, 3 Pr at 2.86–3.10 Å
Volume 217.6 Å³ per formula unit, formation energy -192 kJ/mol